Crystal structure (calculated, from a machine-learned potential, ±0.7 kcal/mol per atom)

Na7In2Zr2Si3P3O24
Space group P1 (No. 1), 123 atoms in the conventional cell
Cell: a = 9.077 Å, b = 9.081 Å, c = 21.943 Å, α = 89.93 °, β = 89.59 °, γ = 60.13 °
Na: neighbours 6 to 8 O at 2.36–3.03 Å
Zr: neighbours 6 O at 1.99–2.18 Å
In: neighbours 6 O at 2.04–2.29 Å
Si: neighbours 4 O at 1.60–1.64 Å
P: neighbours 4 O at 1.52–1.55 Å
O: neighbours 0 to 1 P at 1.52–1.55 Å, 0 to 1 Zr at 1.99–2.18 Å, 1 to 3 Na at 2.36–3.03 Å, 0 to 1 Si at 1.60–1.64 Å, 0 to 1 In at 2.04–2.29 Å
Volume 522.7 Å³ per formula unit, formation energy -2619 kcal/mol

Crystal structure (±0.03 eV/atom)

Na5In3SnP6O24
Space group P1 (No. 1), 117 atoms in the conventional cell
Cell: a = 8.874 Å, b = 8.881 Å, c = 21.929 Å, α = 89.91 °, β = 89.86 °, γ = 60.08 °
Na: neighbours 6 to 8 O at 2.30–3.01 Å
In: neighbours 6 O at 2.02–2.22 Å
Sn: neighbours 6 O at 1.97–2.07 Å
P: neighbours 4 O at 1.50–1.58 Å
O: neighbours 1 P at 1.50–1.58 Å, 0 to 1 In at 2.02–2.22 Å, 0 to 3 Na at 2.30–3.01 Å, 0 to 1 Sn at 1.97–2.07 Å
Volume 499.3 Å³ per formula unit, formation energy -2.428 eV/atom